Crystal structure (calculated, ±1.2 kcal/mol per atom)

### ErRhGa
Space group Pnma (No. 62), 12 atoms in the conventional cell
Cell: a = 6.695 Å, b = 4.231 Å, c = 7.686 Å
Er ×4 at 0.4732 0.2500 0.1870
Ga ×4 at 0.8470 0.2500 0.9331
Rh ×4 at 0.7325 0.2500 0.6140
Volume 54.4 Å³ per formula unit, formation energy -66 kcal/mol

### ErCo2Rh2B4
Space group P4_2mc (No. 105), 18 atoms in the conventional cell
Cell: a = 5.167 Å, c = 7.148 Å
Er ×2 at 0.5000 0.0000 0.2558
Co ×4 at 0.7517 0.5000 0.1085
B ×4 at 0.3352 0.5000 0.4030
B ×4 at 0.1828 0.0000 0.5944
Rh ×4 at 0.7474 0.0000 0.8912
Volume 95.4 Å³ per formula unit, formation energy −102 kcal/mol
Same arrangement of atoms: YCo2Rh2B4

Crystal structures

Er17Ru6Te3
Space group C2/m (No. 12), 104 atoms in the conventional cell
Cell: a = 39.839 Å, b = 3.981 Å, c = 15.913 Å, β = 95.11 °
Er ×4 at 0.7704 0.5000 0.0700
Er ×4 at 0.6434 0.0000 0.9202
Er ×4 at 0.7677 0.5000 0.5867
Er ×4 at 0.6343 0.5000 0.0956
Er ×4 at 0.6856 0.5000 0.7800
Er ×4 at 0.6309 0.5000 0.5977
Er ×4 at 0.5277 0.0000 0.8373
Er ×4 at 0.9414 0.5000 0.8925
Er ×4 at 0.9412 0.5000 0.3906
Er ×4 at 0.5934 0.5000 0.7708
Er ×4 at 0.9104 0.0000 0.7334
Er ×4 at 0.6374 0.0000 0.4225
Er ×4 at 0.5254 0.0000 0.3347
Er ×4 at 0.8042 0.5000 0.4014
Er ×4 at 0.7973 0.5000 0.8731
Er ×4 at 0.8241 0.0000 0.7074
Er ×2 at 0.0000 0.0000 0.0000
Er ×2 at 0.5000 0.5000 0.5000
Te ×4 at 0.7498 0.5000 0.2529
Te ×4 at 0.9261 0.0000 0.5472
Te ×4 at 0.9239 0.0000 0.0451
Ru ×4 at 0.5236 0.5000 0.1881
Ru ×4 at 0.6385 0.0000 0.7248
Ru ×4 at 0.9740 0.0000 0.3089
Ru ×4 at 0.8091 0.0000 0.0064
Ru ×4 at 0.8657 0.5000 0.7798
Ru ×4 at 0.8116 0.0000 0.5231
Volume 628.5 Å³ per formula unit, formation energy -382 kcal/mol

---

ErTmRu2
Space group Fm-3m (No. 225), 16 atoms in the conventional cell
Cell: a = 6.668 Å
Er ×4 at 0.5000 0.0000 0.5000
Tm ×4 at 0.0000 0.5000 0.0000
Ru ×8 at 0.2500 0.2500 0.7500
Volume 74.1 Å³ per formula unit, formation energy -34 kcal/mol

Er2RuG, G = Cu, Ag and Au, space group Fm-3m (No. 225)

compound  a (Å)  G–Er distance (Å)  formation energy from the elements (kcal/mol)
Er2RuCu   6.743  2.92               −33
Er2RuAg   6.881  2.98               −33
Er2RuAu   6.856  2.97               −56

Crystal structure (±0.03 eV per atom)

Ba2MgErRuO6
Space group P1 (No. 1), 11 atoms in the conventional cell
Cell: a = 5.727 Å, b = 5.735 Å, c = 6.371 Å, α = 63.98 °, β = 63.44 °, γ = 60.53 °
Ba ×1; neighbours 9 O at 2.71–3.15 Å
Ba ×1; neighbours 9 O at 2.64–3.14 Å
Er ×1; neighbours 6 O at 2.19–2.25 Å
Mg ×1; neighbours 6 O at 2.12–2.21 Å
Ru ×1; neighbours 6 O at 2.03–2.15 Å
O ×1; neighbours 1 Ru at 2.07 Å, 1 Mg at 2.17 Å, 1 Er at 2.19 Å, 3 Ba at 2.75–3.11 Å
O ×1; neighbours 1 Ru at 2.03 Å, 1 Er at 2.20 Å, 1 Mg at 2.21 Å, 3 Ba at 2.77–3.06 Å
O ×1; neighbours 1 Ru at 2.10 Å, 1 Mg at 2.14 Å, 1 Er at 2.25 Å, 3 Ba at 2.67–3.07 Å
O ×1; neighbours 1 Ru at 2.03 Å, 1 Mg at 2.20 Å, 1 Er at 2.21 Å, 3 Ba at 2.76–3.14 Å
O ×1; neighbours 1 Mg at 2.12 Å, 1 Ru at 2.15 Å, 1 Er at 2.23 Å, 3 Ba at 2.64–3.11 Å
O ×1; neighbours 1 Ru at 2.09 Å, 1 Mg at 2.14 Å, 1 Er at 2.24 Å, 3 Ba at 2.66–3.15 Å
Volume 156.4 Å³ per formula unit, formation energy -29.88 eV per formula unit

Crystal structures (±0.05 eV per atom)

Er2RuNi
Space group Fm-3m (No. 225), 16 atoms in the conventional cell
Cell: a = 6.669 Å
Er ×8 at 0.2500 0.7500 0.2500; neighbours 4 Ni at 2.89 Å, 4 Ru at 2.89 Å, 18 Er at 3.33–4.72 Å
Ni ×4 at 0.0000 0.0000 0.0000; neighbours 8 Er at 2.89 Å, 6 Ru at 3.33 Å
Ru ×4 at 0.0000 0.0000 0.5000; neighbours 8 Er at 2.89 Å, 6 Ni at 3.33 Å
Volume 74.2 Å³ per formula unit, formation energy -1.71 eV per formula unit

Na3Tl4
Space group R-3m (No. 166), 21 atoms in the conventional cell
Cell: a = 5.148 Å, c = 24.633 Å
Na ×6 at 0.6667 0.3333 0.7643; neighbours 10 Tl at 3.12–3.60 Å, 4 Na at 3.40–3.82 Å
Na ×3 at 0.0000 0.0000 0.0000; neighbours 6 Tl at 3.06 Å, 6 Na at 3.82 Å
Tl ×6 at 0.6667 0.3333 0.0289; neighbours 7 Na at 3.06–3.42 Å, 4 Tl at 3.07–3.30 Å
Tl ×6 at 0.3333 0.6667 0.8465; neighbours 4 Tl at 3.04–3.07 Å, 6 Na at 3.28–3.60 Å
Volume 188.5 Å³ per formula unit, formation energy -0.97 eV per formula unit

YbCo2Ge2
Space group I4/mmm (No. 139), 10 atoms in the conventional cell
Cell: a = 3.930 Å, c = 10.157 Å
Yb ×2 at 0.0000 0.0000 0.0000; neighbours 10 Ge at 3.06–3.79 Å, 8 Co at 3.21 Å, 4 Yb at 3.93 Å
Co ×4 at 0.5000 0.0000 0.7500; neighbours 4 Ge at 2.33 Å, 4 Co at 2.78 Å, 4 Yb at 3.21 Å
Ge ×4 at 0.5000 0.5000 0.8733; neighbours 4 Co at 2.33 Å, 1 Ge at 2.57 Å, 5 Yb at 3.06–3.79 Å
Volume 78.4 Å³ per formula unit, formation energy -2.79 eV per formula unit

HgAu2F8
Space group P4/mcc (No. 124), 22 atoms in the conventional cell
Cell: a = 5.726 Å, c = 10.397 Å
Hg ×2 at 0.5000 0.5000 0.7500; neighbours 8 F at 2.36 Å
Au ×4 at 0.0000 0.5000 0.5000; neighbours 4 F at 1.92 Å
F ×16 at 0.1878 0.3484 0.6281; neighbours 1 Au at 1.92 Å, 1 Hg at 2.36 Å
Volume 170.4 Å³ per formula unit, formation energy -13.02 eV per formula unit